Crystal structure (calculated, from a machine-learned potential, ±0.7 kcal/mol per atom)

BiSb3Te6
Space group Cm (No. 8), 20 atoms in the conventional cell
Cell: a = 20.383 Å, b = 4.273 Å, c = 7.410 Å, β = 96.93 °
Bi ×2 at 0.9027 0.5000 0.7998; neighbours 6 Te at 3.06–3.21 Å
Sb ×2 at 0.9009 0.0000 0.3021; neighbours 6 Te at 2.95–3.20 Å
Sb ×2 at 0.5970 0.5000 0.6996; neighbours 6 Te at 3.00–3.15 Å
Sb ×2 at 0.5991 0.0000 0.1995; neighbours 6 Te at 2.98–3.14 Å
Te ×2 at 0.5014 0.0000 0.4961; neighbours 5 Sb at 3.14–3.18 Å, 1 Bi at 3.19 Å
Te ×2 at 0.5028 0.5000 0.0049; neighbours 4 Sb at 3.13–3.20 Å, 2 Bi at 3.21 Å
Te ×2 at 0.8155 0.0000 0.5961; neighbours 1 Sb at 2.95 Å, 2 Bi at 3.06 Å
Te ×2 at 0.8166 0.5000 0.1143; neighbours 2 Sb at 2.98 Å, 1 Bi at 3.08 Å
Te ×2 at 0.6819 0.0000 0.8921; neighbours 3 Sb at 2.99 Å
Te ×2 at 0.6815 0.5000 0.3955; neighbours 3 Sb at 2.98 Å
Volume 320.3 Å³ per formula unit, formation energy -30 kcal/mol

### BiSbTe3
Space group R3m (No. 160), 15 atoms in the conventional cell
Cell: a = 4.306 Å, c = 30.383 Å
Bi ×3 at 0.6667 0.3333 0.7324; neighbours 6 Te at 3.05–3.24 Å
Sb ×3 at 0.6667 0.3333 0.9341; neighbours 6 Te at 3.00–3.14 Å
Te ×3 at 0.0000 0.0000 0.9972; neighbours 3 Sb at 3.14 Å, 3 Bi at 3.24 Å
Te ×3 at 0.0000 0.0000 0.7905; neighbours 3 Bi at 3.05 Å
Te ×3 at 0.3333 0.6667 0.8789; neighbours 3 Sb at 3.00 Å
Volume 162.6 Å³ per formula unit, formation energy -16 kcal/mol